Crystal structure (computed, ±0.7 kcal/mol per atom)

### Li3Bi3P8O29
Space group Cc (No. 9), 172 atoms in the conventional cell
Cell: a = 16.641 Å, b = 9.762 Å, c = 14.688 Å, β = 101.02 °
Li ×4 at 0.4688 0.5852 0.4995; neighbours 4 O at 1.96–2.02 Å
Li ×4 at 0.8553 0.1084 0.0178; neighbours 5 O at 1.99–2.19 Å
Li ×4 at 0.1281 0.9278 0.5548; neighbours 4 O at 1.80–2.17 Å
Bi ×4 at 0.5031 0.9271 0.7602; neighbours 6 O at 2.05–2.08 Å
Bi ×4 at 0.2848 0.7220 0.2460; neighbours 6 O at 2.03–2.07 Å
Bi ×4 at 0.2181 0.7820 0.7453; neighbours 6 O at 2.04–2.10 Å
P ×4 at 0.4781 0.7645 0.3479; neighbours 4 O at 1.46–1.59 Å
P ×4 at 0.4065 0.6731 0.8426; neighbours 4 O at 1.47–1.59 Å
P ×4 at 0.3203 0.0069 0.1323; neighbours 4 O at 1.45–1.60 Å
P ×4 at 0.8397 0.9314 0.1512; neighbours 4 O at 1.47–1.59 Å
P ×4 at 0.1732 0.9314 0.3535; neighbours 4 O at 1.46–1.60 Å
P ×4 at 0.5937 0.6768 0.6670; neighbours 4 O at 1.47–1.57 Å
P ×4 at 0.6930 0.0091 0.8633; neighbours 4 O at 1.46–1.57 Å
P ×4 at 0.5199 0.7692 0.1583; neighbours 4 O at 1.46–1.59 Å
O ×4 at 0.5094 0.7157 0.2577; neighbours 2 P at 1.59 Å
O ×4 at 0.4575 0.7142 0.0839; neighbours 1 P at 1.46 Å, 1 Li at 2.07 Å
O ×4 at 0.4776 0.7759 0.8487; neighbours 1 P at 1.54 Å, 1 Bi at 2.06 Å
O ×4 at 0.9012 0.0973 0.7461; neighbours 2 P at 1.59 Å
O ×4 at 0.8806 0.0916 0.5723; neighbours 1 P at 1.47 Å, 2 Li at 1.98–2.12 Å
O ×4 at 0.3913 0.7020 0.3391; neighbours 1 P at 1.55 Å, 1 Bi at 2.03 Å
O ×4 at 0.4700 0.9229 0.3436; neighbours 1 P at 1.55 Å, 1 Bi at 2.05 Å
O ×4 at 0.3842 0.8951 0.6920; neighbours 1 P at 1.57 Å, 1 Bi at 2.06 Å
O ×4 at 0.3413 0.8630 0.1783; neighbours 1 P at 1.57 Å, 1 Bi at 2.03 Å
O ×4 at 0.3256 0.7538 0.8398; neighbours 1 P at 1.55 Å, 1 Bi at 2.06 Å
O ×4 at 0.3148 0.0079 0.0325; neighbours 1 P at 1.45 Å
O ×4 at 0.2520 0.8558 0.3408; neighbours 1 P at 1.55 Å, 1 Bi at 2.06 Å
O ×4 at 0.2370 0.9466 0.6627; neighbours 1 P at 1.60 Å, 1 Bi at 2.07 Å, 1 Li at 2.17 Å
O ×4 at 0.9202 0.9259 0.4193; neighbours 1 P at 1.47 Å, 2 Li at 1.99–2.02 Å
O ×4 at 0.8188 0.9132 0.6514; neighbours 1 P at 1.56 Å, 1 Bi at 2.07 Å, 1 Li at 2.17 Å
O ×4 at 0.1846 0.9132 0.8405; neighbours 1 P at 1.55 Å, 1 Bi at 2.05 Å
O ×4 at 0.5676 0.4298 0.0968; neighbours 1 P at 1.47 Å, 2 Li at 1.89–1.97 Å
O ×4 at 0.6044 0.3861 0.2673; neighbours 2 P at 1.57–1.60 Å
O ×4 at 0.7621 0.8451 0.1520; neighbours 1 P at 1.54 Å, 1 Bi at 2.08 Å
O ×4 at 0.7535 0.9558 0.8019; neighbours 1 P at 1.56 Å, 1 Bi at 2.03 Å
O ×4 at 0.6748 0.7481 0.6574; neighbours 1 P at 1.55 Å, 1 Bi at 2.05 Å
O ×4 at 0.1434 0.1001 0.9381; neighbours 1 P at 1.46 Å, 1 Li at 1.80 Å
O ×4 at 0.6069 0.7151 0.1499; neighbours 1 P at 1.57 Å, 1 Li at 2.05 Å, 1 Bi at 2.10 Å
O ×4 at 0.6577 0.8581 0.3101; neighbours 1 P at 1.57 Å, 1 Bi at 2.04 Å
O ×4 at 0.7325 0.0311 0.9600; neighbours 1 P at 1.46 Å, 1 Li at 2.19 Å
O ×4 at 0.6177 0.9094 0.8452; neighbours 1 P at 1.57 Å, 1 Bi at 2.08 Å
O ×4 at 0.5277 0.7879 0.6640; neighbours 1 P at 1.54 Å, 1 Bi at 2.06 Å
O ×4 at 0.5291 0.7105 0.4323; neighbours 1 P at 1.46 Å, 1 Li at 1.96 Å
O ×4 at 0.5242 0.9280 0.1642; neighbours 1 P at 1.55 Å, 1 Bi at 2.07 Å
Volume 585.5 Å³ per formula unit, formation energy -1995 kcal/mol